## Crystal structure (computed, ±0.05 eV/atom)

### Ho2Co3Ge5
Space group C2/c (No. 15), 40 atoms in the conventional cell
Cell: a = 10.956 Å, b = 11.702 Å, c = 5.666 Å, β = 119.11 °
Ho ×8 at 0.2679 0.8605 0.7682; neighbours 10 Ge at 2.87–3.20 Å, 7 Co at 3.02–3.52 Å, 4 Ho at 3.84–4.32 Å
Co ×8 at 0.5973 0.1407 0.6230; neighbours 5 Ge at 2.29–2.40 Å, 5 Ho at 3.02–3.52 Å, 1 Co at 3.10 Å
Co ×4 at 0.5000 0.4962 0.7500; neighbours 6 Ge at 2.39–2.71 Å, 2 Co at 2.83 Å, 4 Ho at 3.29–3.41 Å
Ge ×8 at 0.8296 0.0927 0.8248; neighbours 3 Co at 2.29–2.45 Å, 2 Ge at 2.63 Å, 4 Ho at 2.87–3.19 Å
Ge ×4 at 0.5000 0.2870 0.7500; neighbours 3 Co at 2.31–2.45 Å, 4 Ge at 2.63–2.84 Å, 4 Ho at 3.01–3.18 Å
Ge ×4 at 0.5000 0.9898 0.7500; neighbours 4 Co at 2.35–2.40 Å, 2 Ge at 2.84 Å, 4 Ho at 3.00–3.20 Å
Ge ×4 at 0.5000 0.7278 0.7500; neighbours 3 Co at 2.40–2.71 Å, 4 Ge at 2.63–2.84 Å, 4 Ho at 3.02–3.15 Å
Volume 158.6 Å³ per formula unit, formation energy -0.641 eV/atom